# Relaxed crystal structures (calculated, ±0.05 eV per atom)

### LiPdCu2
Space group Cm (No. 8), 8 atoms in the conventional cell
Cell: a = 9.299 Å, b = 2.728 Å, c = 4.454 Å, β = 116.10 °
Li ×2 at 0.7490 0.0000 0.3213; neighbours 3 Pd at 2.53–2.59 Å, 7 Cu at 2.57–2.65 Å, 2 Li at 2.73 Å
Cu ×2 at 0.9946 0.0000 0.9175; neighbours 5 Cu at 2.52–2.73 Å, 4 Pd at 2.61 Å, 3 Li at 2.63 Å
Cu ×2 at 0.7523 0.5000 0.8345; neighbours 5 Cu at 2.52–2.73 Å, 4 Li at 2.57–2.65 Å, 3 Pd at 2.61–2.64 Å
Pd ×2 at 0.0034 0.5000 0.4267; neighbours 3 Li at 2.53–2.59 Å, 7 Cu at 2.61–2.64 Å, 2 Pd at 2.73 Å
Volume 50.7 Å³ per formula unit, formation energy −0.64 eV per formula unit

### LiPd2Cu
Space group Fm-3m (No. 225), 16 atoms in the conventional cell
Cell: a = 5.915 Å
Li ×4 at 0.0000 0.0000 0.0000; neighbours 8 Pd at 2.56 Å, 6 Cu at 2.96 Å
Cu ×4 at 0.5000 0.0000 0.0000; neighbours 8 Pd at 2.56 Å, 6 Li at 2.96 Å
Pd ×8 at 0.2500 0.7500 0.7500; neighbours 4 Cu at 2.56 Å, 4 Li at 2.56 Å, 6 Pd at 2.96 Å
Volume 51.7 Å³ per formula unit, formation energy −1.08 eV per formula unit
Same arrangement of atoms: Pd2CdPb, VNi2Sn, MnNi2Si, VMoTc2

### Li10Cu4S9
Space group P4_2/nmc (No. 137), 46 atoms in the conventional cell, origin choice 2
Cell: a = 11.500 Å, c = 5.610 Å
Li ×16 at 0.3989 0.0655 0.9653; neighbours 4 S at 2.36–2.51 Å
Li ×4 at 0.2500 0.2500 0.9250; neighbours 4 S at 2.36 Å
Cu ×8 at 0.7500 0.0961 0.5068; neighbours 4 S at 2.28–2.31 Å
S ×8 at 0.5890 0.0890 0.7500; neighbours 2 Cu at 2.30 Å, 4 Li at 2.39–2.51 Å
S ×8 at 0.2500 0.0837 0.6771; neighbours 1 Cu at 2.31 Å, 6 Li at 2.36–2.44 Å
S ×2 at 0.7500 0.2500 0.2500; neighbours 4 Cu at 2.28 Å
Volume 371.0 Å³ per formula unit, formation energy −22.08 eV per formula unit
Same arrangement of atoms: Li10Zn4O9, Li10Co4O9, Li10Fe4S9